## Relaxed crystal structures (computed, ±0.05 eV per atom)

### CaGe2
Space group R-3m (No. 166), 18 atoms in the conventional cell
Cell: a = 3.978 Å, c = 30.504 Å
Ca ×6 at 0.6667 0.3333 0.2520
Ge ×6 at 0.6667 0.3333 0.1485
Ge ×6 at 0.3333 0.6667 0.3164
Volume 69.7 Å³ per formula unit, formation energy -1.47 eV per formula unit
Same arrangement of atoms: CaSi2

### LiCa7Ge3H3
Space group Pnma (No. 62), 56 atoms in the conventional cell
Cell: a = 9.805 Å, b = 13.708 Å, c = 8.704 Å
Li ×4 at 0.6361 0.2500 0.7442
Ca ×8 at 0.5903 0.1096 0.4451
Ca ×8 at 0.6129 0.6105 0.1702
Ca ×8 at 0.6850 0.1193 0.0465
Ca ×4 at 0.8845 0.2500 0.3050
Ge ×8 at 0.8688 0.0255 0.2894
Ge ×4 at 0.8936 0.2500 0.9244
H ×4 at 0.5236 0.2500 0.9611
H ×4 at 0.6343 0.2500 0.2473
H ×4 at 0.2488 0.2500 0.9593
Volume 292.5 Å³ per formula unit, formation energy -8.58 eV per formula unit

### Ca2HgGe
Space group Fm-3m (No. 225), 16 atoms in the conventional cell
Cell: a = 7.366 Å
Ca ×8 at 0.7500 0.7500 0.2500
Hg ×4 at 0.5000 0.0000 0.0000
Ge ×4 at 0.0000 0.0000 0.0000
Volume 99.9 Å³ per formula unit, formation energy -2.45 eV per formula unit
Same arrangement of atoms: Pr2CdTl, Ca2MgTl, Ca2MgCd, Th2SbTe

### CaIn4Ge4O14
Space group R3m (No. 160), 69 atoms in the conventional cell
Cell: a = 6.968 Å, c = 18.291 Å
Ca ×3 at 0.3333 0.6667 0.4031
In ×9 at 0.3637 0.1818 0.6425
In ×3 at 0.0000 0.0000 0.4916
Ge ×9 at 0.9955 0.4978 0.5042
Ge ×3 at 0.6667 0.3333 0.3447
O ×3 at 0.0000 0.0000 0.3748
O ×3 at 0.0000 0.0000 0.6141
O ×9 at 0.5307 0.4693 0.3991
O ×9 at 0.7975 0.2025 0.5247
O ×9 at 0.4680 0.5320 0.6118
O ×9 at 0.1995 0.8005 0.4885
Volume 256.4 Å³ per formula unit, formation energy -40.33 eV per formula unit

### CaIn4Ge4O14
Space group P1 (No. 1), 23 atoms in the conventional cell
Cell: a = 5.791 Å, b = 8.202 Å, c = 8.571 Å, α = 67.81 °, β = 83.71 °, γ = 73.58 °
Ca ×1 at 0.8495 0.3381 0.8352
In ×1 at 0.4701 0.0572 0.0175
In ×1 at 0.6452 0.0662 0.3657
In ×1 at 0.1020 0.0782 0.4534
In ×1 at 0.4310 0.3401 0.5660
Ge ×1 at 0.8645 0.5845 0.4415
Ge ×1 at 0.8984 0.5983 0.0700
Ge ×1 at 0.4041 0.5392 0.1154
Ge ×1 at 0.0099 0.9219 0.1115
O ×1 at 0.5691 0.2281 0.8007
O ×1 at 0.3463 0.0372 0.2586
O ×1 at 0.7733 0.1208 0.1132
O ×1 at 0.0763 0.4601 0.6003
O ×1 at 0.1449 0.0644 0.9374
O ×1 at 0.5998 0.5506 0.5402
O ×1 at 0.3995 0.0871 0.5603
O ×1 at 0.6749 0.5467 0.9880
O ×1 at 0.2923 0.7393 0.1546
O ×1 at 0.9363 0.4819 0.2858
O ×1 at 0.8168 0.8340 0.0209
O ×1 at 0.4936 0.3652 0.3022
O ×1 at 0.8949 0.8089 0.3386
O ×1 at 0.1872 0.5222 0.9933
Volume 361.6 Å³ per formula unit, formation energy -42.57 eV per formula unit

### SrCa2In2Ge
Space group Cmcm (No. 63), 24 atoms in the conventional cell
Cell: a = 4.550 Å, b = 11.709 Å, c = 13.447 Å
Sr ×4 at 0.5000 0.1549 0.7500
Ca ×8 at 0.0000 0.3673 0.9041
In ×8 at 0.5000 0.4197 0.0820
Ge ×4 at 0.5000 0.4363 0.7500
Volume 179.1 Å³ per formula unit, formation energy -3.21 eV per formula unit